## CrWO6 polymorphs (calculated, from a machine-learned potential, ±7 meV/atom)

1) R3, 94.5 Å³ per formula unit, energy above the lowest 0 meV/atom; a = 4.974 Å, c = 13.230 Å
   Cr: 6 O at 1.65–2.07 Å
   W: 6 O at 1.76–2.17 Å
   O: 1 W at 1.76–2.17 Å, 1 Cr at 1.65–2.07 Å

2) P1, 96.5 Å³ per formula unit, energy above the lowest 5 meV/atom; a = 5.079 Å, b = 5.245 Å, c = 7.246 Å, α = 90.6 °, β = 90.3 °, γ = 90.4 °
   Cr: 6 O at 1.64–2.10 Å
   W: 6 O at 1.75–2.18 Å
   O: 1 Cr at 1.64–2.10 Å, 1 W at 1.75–2.18 Å

3) Cm, 99.8 Å³ per formula unit, energy above the lowest 16 meV/atom; a = 8.934 Å, b = 5.267 Å, c = 5.123 Å, β = 124.1 °
   Cr: 6 O at 1.63–2.07 Å
   W: 6 O at 1.75–2.27 Å
   O: 1 W at 1.75–2.27 Å, 1 Cr at 1.63–2.07 Å


## MgCr4W2O12 polymorphs (±3 kcal/mol)

A) P2, 191.5 Å³ per formula unit, relative energy 0.0 kcal/mol; a = 4.728 Å, b = 8.548 Å, c = 4.738 Å, β = 90.7 °
   Mg: 6 O at 1.88–2.15 Å
   Cr: 6 O at 1.93–2.11 Å, 0 to 1 W at 2.59–2.62 Å
   W: 6 O at 1.89–2.07 Å, 1 Cr at 2.59–2.62 Å
   O: 1 W at 1.89–2.07 Å, 2 Cr at 1.93–2.11 Å, 0 to 1 Mg at 1.88–2.15 Å
B) P-4, 192.7 Å³ per formula unit, relative energy 4.5 kcal/mol; a = 4.741 Å, c = 8.576 Å
   Mg: 4 O at 1.88 Å
   Cr: 6 O at 1.93–2.07 Å, 0 to 1 W at 2.60 Å
   W: 6 O at 1.90–2.06 Å, 1 Cr at 2.60 Å
   O: 2 Cr at 1.93–2.07 Å, 1 W at 1.90–2.06 Å, 0 to 1 Mg at 1.88 Å
C) Amm2, 227.0 Å³ per formula unit, relative energy 51.2 kcal/mol; a = 8.716 Å, b = 6.415 Å, c = 8.121 Å
   Mg: 4 O at 1.89–1.96 Å
   Cr: 5 to 6 O at 1.83–2.13 Å
   W: 5 to 6 O at 1.82–1.98 Å
   O: 0 to 1 Mg at 1.89–1.96 Å, 0 to 1 W at 1.82–1.98 Å, 1 to 2 Cr at 1.83–2.13 Å


## Crystal structures (±0.05 eV per atom)

Li3Cu2W4O16
Space group P1 (No. 1), 25 atoms in the conventional cell
Cell: a = 5.686 Å, b = 6.567 Å, c = 7.918 Å, α = 72.82 °, β = 82.09 °, γ = 72.56 °
Li ×1 at 0.9338 0.6449 0.1292
Li ×1 at 0.0678 0.3545 0.8723
Li ×1 at 0.4278 0.1262 0.6120
Cu ×1 at 0.9957 0.4983 0.4957
Cu ×1 at 0.5016 0.0040 0.0061
W ×1 at 0.9922 0.0462 0.2895
W ×1 at 0.4855 0.5524 0.7882
W ×1 at 0.5186 0.4517 0.2135
W ×1 at 0.0040 0.9500 0.7115
O ×1 at 0.9822 0.7672 0.3144
O ×1 at 0.1333 0.6376 0.7161
O ×1 at 0.8637 0.3667 0.2888
O ×1 at 0.5414 0.7398 0.1741
O ×1 at 0.7227 0.4916 0.9398
O ×1 at 0.8270 0.9074 0.9213
O ×1 at 0.6527 0.5863 0.5853
O ×1 at 0.3543 0.8600 0.7887
O ×1 at 0.7756 0.0096 0.5550
O ×1 at 0.2830 0.5105 0.0591
O ×1 at 0.0302 0.2293 0.6852
O ×1 at 0.2086 0.9973 0.4517
O ×1 at 0.6531 0.1487 0.2019
O ×1 at 0.3497 0.4031 0.4202
O ×1 at 0.1725 0.0974 0.0809
O ×1 at 0.4562 0.2592 0.8233
Volume 269.1 Å³ per formula unit, formation energy -49.52 eV per formula unit

AgGaO2
Space group Pna2_1 (No. 33), 16 atoms in the conventional cell
Cell: a = 5.549 Å, b = 7.116 Å, c = 5.457 Å
Ga ×4 at 0.5612 0.3755 0.0005
Ag ×4 at 0.9484 0.3759 0.4945
O ×4 at 0.1211 0.6683 0.4209
O ×4 at 0.0398 0.0840 0.3326
Volume 53.9 Å³ per formula unit, formation energy -5.84 eV per formula unit

Tb6Mo4Al43
Space group P6_3/mcm (No. 193), 106 atoms in the conventional cell
Cell: a = 10.950 Å, c = 17.658 Å
Tb ×12 at 0.4696 0.0000 0.4046
Al ×24 at 0.2355 0.3942 0.3367
Al ×12 at 0.8401 0.0000 0.8858
Al ×12 at 0.7456 0.0000 0.4699
Al ×12 at 0.4483 0.5949 0.2500
Al ×12 at 0.2471 0.4942 0.5000
Al ×8 at 0.3333 0.6667 0.3737
Al ×6 at 0.8530 0.0000 0.2500
Mo ×6 at 0.2694 0.0000 0.2500
Mo ×2 at 0.0000 0.0000 0.5000
Volume 916.8 Å³ per formula unit, formation energy -18.28 eV per formula unit
Same arrangement of atoms: Ho6W4Al43, Dy6W4Al43, Y6W4Al43, Ca6W4Al43

YZrO3
Space group I2_12_12_1 (No. 24), 80 atoms in the conventional cell
Cell: a = 10.294 Å, b = 10.320 Å, c = 10.343 Å
Y ×4 at 0.2500 0.4886 0.0000
Y ×4 at 0.0000 0.7500 0.5235
Y ×4 at 0.5221 0.0000 0.7500
Y ×4 at 0.2500 0.0211 0.5000
Zr ×8 at 0.7382 0.7622 0.2351
Zr ×4 at 0.5000 0.7500 0.9915
Zr ×4 at 0.9933 0.5000 0.7500
O ×8 at 0.1454 0.1215 0.8772
O ×8 at 0.3812 0.6491 0.6266
O ×8 at 0.1253 0.8826 0.1437
O ×8 at 0.8635 0.8689 0.1131
O ×8 at 0.1099 0.8559 0.8775
O ×8 at 0.3806 0.6166 0.3515
Volume 68.7 Å³ per formula unit, formation energy -17.95 eV per formula unit

SrYPt2
Space group Amm2 (No. 38), 8 atoms in the conventional cell
Cell: a = 4.417 Å, b = 3.909 Å, c = 10.901 Å
Sr ×2 at 0.0000 0.0000 0.6064
Y ×2 at 0.5000 0.5000 0.3849
Pt ×2 at 0.5000 0.5000 0.6754
Pt ×2 at 0.0000 0.0000 0.3329
Volume 94.1 Å³ per formula unit, formation energy -3.49 eV per formula unit

Ce4Si4N6O5
Space group P2_13 (No. 198), 76 atoms in the conventional cell
Cell: a = 10.270 Å
Ce ×12 at 0.4727 0.1806 0.2095
Ce ×4 at 0.4720 0.9720 0.5280
Si ×12 at 0.3055 0.9262 0.2581
Si ×4 at 0.0773 0.5773 0.9227
N ×12 at 0.4318 0.9400 0.1513
N ×12 at 0.1784 0.8840 0.1597
O ×12 at 0.3009 0.0677 0.3345
O ×4 at 0.1694 0.6694 0.8306
O ×4 at 0.6014 0.1014 0.3986
Volume 270.8 Å³ per formula unit, formation energy -46.14 eV per formula unit

CrFe2As6
Space group P2/m (No. 10), 18 atoms in the conventional cell
Cell: a = 5.328 Å, b = 2.897 Å, c = 18.251 Å, β = 90.05 °
Cr ×2 at 0.9999 0.5000 0.1685
Fe ×1 at 0.0000 0.5000 0.5000
Fe ×2 at 0.4968 0.0000 0.3375
Fe ×1 at 0.5000 0.0000 0.0000
As ×2 at 0.1779 0.5000 0.2942
As ×2 at 0.1797 0.5000 0.9573
As ×2 at 0.1790 0.5000 0.6184
As ×2 at 0.6664 0.0000 0.2163
As ×2 at 0.6653 0.0000 0.8786
As ×2 at 0.6777 0.0000 0.5443
Volume 140.9 Å³ per formula unit, formation energy -2.18 eV per formula unit

LuCuAs2
Space group P4/nmm (No. 129), 8 atoms in the conventional cell, origin choice 2
Cell: a = 3.823 Å, c = 9.649 Å
Lu ×2 at 0.2500 0.2500 0.7648
Cu ×2 at 0.2500 0.7500 0.5000
As ×2 at 0.2500 0.7500 0.0000
As ×2 at 0.7500 0.7500 0.6673
Volume 70.5 Å³ per formula unit, formation energy -3.62 eV per formula unit
Same arrangement of atoms: YAgSb2, LaFeSb2, CeAgSb2, CeFeSb2